Crystal structures (computed, ±0.03 eV/atom)

V3O7
Space group I4mm (No. 107), 60 atoms in the conventional cell
Cell: a = 13.822 Å, c = 3.626 Å
V ×8 at 0.1845 0.8155 0.0039
V ×2 at 0.0000 0.0000 0.9359
V ×8 at 0.0000 0.3673 0.0032
O ×8 at 0.5999 0.4001 0.4986
O ×8 at 0.7939 0.2061 0.5027
O ×16 at 0.7933 0.4060 0.5033
O ×2 at 0.0000 0.0000 0.4908
O ×8 at 0.0000 0.4075 0.5033
Volume 115.5 Å³ per formula unit, formation energy -2.379 eV/atom

---

Hg2MoO4
Space group P2_1/c (No. 14), 28 atoms in the conventional cell
Cell: a = 5.104 Å, b = 9.009 Å, c = 10.818 Å, β = 101.03 °
Hg ×4 at 0.6570 0.8781 0.9384
Hg ×4 at 0.4425 0.7888 0.5793
Mo ×4 at 0.0304 0.0422 0.7169
O ×4 at 0.3007 0.9115 0.7224
O ×4 at 0.2176 0.5102 0.9148
O ×4 at 0.1561 0.2214 0.7078
O ×4 at 0.1025 0.9628 0.1411
Volume 122.1 Å³ per formula unit, formation energy -1.298 eV/atom